Crystal structures of RbMg6Al (calculated, ±1.2 kcal/mol)

a) Pmc2_1, 228.3 Å³ per formula unit, energy above the lowest 5.2 kcal/mol; a = 4.776 Å, b = 8.281 Å, c = 11.548 Å
   Rb (0.000, 0.272, 0.897): 12 Mg at 3.45–4.17 Å, 1 Al at 3.66 Å, 2 Rb at 4.78 Å
   Mg (0.000, 0.872, 0.087): 6 Mg at 3.03–3.17 Å, 1 Al at 3.22 Å, 2 Rb at 3.78–3.97 Å
   Mg (0.000, 0.438, 0.172): 1 Al at 2.84 Å, 4 Mg at 2.99–3.05 Å, 2 Rb at 3.45–3.55 Å
   Mg (0.500, 0.938, 0.932): 2 Al at 2.88 Å, 6 Mg at 2.95–3.22 Å, 2 Rb at 3.67 Å
   Mg (0.500, 0.609, 0.833): 6 Mg at 2.95–3.30 Å, 2 Al at 3.11 Å, 2 Rb at 3.75 Å
   Mg (0.500, 0.100, 0.163): 2 Al at 2.95 Å, 5 Mg at 2.99–3.17 Å, 2 Rb at 4.14 Å
   Mg (0.500, 0.363, 0.608): 7 Mg at 2.99–3.30 Å, 2 Rb at 4.17 Å
   Al (0.000, 0.153, 0.308): 8 Mg at 2.84–3.22 Å, 1 Rb at 3.66 Å
b) Pm, 229.1 Å³ per formula unit, energy above the lowest 0.0 kcal/mol; a = 6.535 Å, b = 4.662 Å, c = 7.585 Å, β = 97.6 °
   Rb (0.654, 0.500, 0.482): 2 Al at 3.59 Å, 14 Mg at 3.78–4.12 Å, 2 Rb at 4.66 Å
   Mg (0.951, 0.000, 0.840): 1 Al at 2.77 Å, 6 Mg at 3.04–3.20 Å, 2 Rb at 3.90 Å
   Mg (0.390, 0.000, 0.073): 1 Al at 2.94 Å, 7 Mg at 3.13–3.31 Å, 2 Rb at 4.07 Å
   Mg (0.147, 0.000, 0.483): 1 Al at 2.85 Å, 5 Mg at 3.14–3.24 Å, 4 Rb at 3.98–4.05 Å
   Mg (0.679, 0.500, 0.982): 2 Al at 2.89 Å, 6 Mg at 3.02–3.20 Å, 2 Rb at 3.78–3.81 Å
   Mg (0.109, 0.500, 0.183): 2 Al at 2.92 Å, 6 Mg at 3.02–3.29 Å, 2 Rb at 3.96–3.97 Å
   Mg (0.230, 0.500, 0.776): 8 Mg at 3.04–3.31 Å, 2 Rb at 3.78–4.12 Å
   Al (0.840, 0.000, 0.180): 7 Mg at 2.77–2.94 Å, 2 Rb at 3.59 Å